Relaxed crystal structures (computed, from a machine-learned potential, ±0.05 eV/atom)

### Bi
Space group C2/m (No. 12), 4 atoms in the conventional cell
Cell: a = 6.583 Å, b = 6.279 Å, c = 3.308 Å, β = 104.85 °
Bi ×4 at 0.2413 0.0000 0.6094; neighbours 6 Bi at 3.07–3.66 Å
Volume 33.0 Å³ per formula unit, formation energy 0.041 eV/atom

---

### Co2Ho2I
Space group P6_3/mmc (No. 194), 10 atoms in the conventional cell
Cell: a = 3.952 Å, c = 16.513 Å
Ho ×4 at 0.0000 0.0000 0.6046; neighbours 6 Co at 2.84–2.89 Å, 3 I at 3.31 Å
Co ×4 at 0.6667 0.3333 0.0025; neighbours 3 Co at 2.28 Å, 6 Ho at 2.84–2.89 Å
I ×2 at 0.6667 0.3333 0.7500; neighbours 6 Ho at 3.31 Å
Volume 111.7 Å³ per formula unit, formation energy -0.620 eV/atom
Same arrangement of atoms: La2Rh2I, Co2Dy2I, Cu2La2I, Co2La2I

---

### Cs2PtBr6
Space group Fm-3m (No. 225), 36 atoms in the conventional cell
Cell: a = 10.514 Å
Cs ×8 at 0.7500 0.7500 0.7500; neighbours 12 Br at 3.72 Å
Pt ×4 at 0.5000 0.0000 0.5000; neighbours 6 Br at 2.47 Å
Br ×24 at 0.5000 0.7650 0.5000; neighbours 1 Pt at 2.47 Å, 4 Cs at 3.72 Å
Volume 290.6 Å³ per formula unit, formation energy -1.216 eV/atom
Same arrangement of atoms: Cs2PbCl6, Cs2HfCl6, K2ReBr6, K2MnF6

---

### Ba3Ni6V2As4O24
Space group P1 (No. 1), 39 atoms in the conventional cell
Cell: a = 4.960 Å, b = 8.165 Å, c = 13.126 Å, α = 96.59 °, β = 100.89 °, γ = 107.67 °
Ba ×1 at 0.0018 0.0054 0.0006; neighbours 12 O at 2.88–3.16 Å
Ba ×1 at 0.6702 0.0017 0.3349; neighbours 12 O at 2.88–3.13 Å
Ba ×1 at 0.3348 0.0048 0.6657; neighbours 12 O at 2.88–3.15 Å
V ×1 at 0.0409 0.2753 0.8079; neighbours 4 O at 1.66–1.74 Å
V ×1 at 0.7081 0.2757 0.1425; neighbours 4 O at 1.66–1.74 Å
Ni ×1 at 0.3828 0.4918 0.2774; neighbours 6 O at 2.04–2.06 Å
Ni ×1 at 0.0545 0.4933 0.6102; neighbours 6 O at 2.04–2.06 Å
Ni ×1 at 0.7151 0.4891 0.9429; neighbours 6 O at 2.04–2.06 Å
Ni ×1 at 0.6129 0.5071 0.7224; neighbours 6 O at 2.04 Å
Ni ×1 at 0.2795 0.5050 0.0563; neighbours 6 O at 2.04 Å
Ni ×1 at 0.9533 0.5102 0.3905; neighbours 6 O at 2.04 Å
As ×1 at 0.6282 0.7269 0.5258; neighbours 4 O at 1.66–1.70 Å
As ×1 at 0.2895 0.7230 0.8583; neighbours 4 O at 1.66–1.70 Å
As ×1 at 0.9560 0.7229 0.1907; neighbours 4 O at 1.66–1.70 Å
As ×1 at 0.3782 0.2778 0.4750; neighbours 4 O at 1.65–1.70 Å
O ×1 at 0.7483 0.9434 0.5507; neighbours 1 As at 1.66 Å, 3 Ba at 2.88–2.90 Å
O ×1 at 0.4104 0.9399 0.8829; neighbours 1 As at 1.66 Å, 3 Ba at 2.90–2.94 Å
O ×1 at 0.0757 0.9395 0.2133; neighbours 1 As at 1.66 Å, 3 Ba at 2.88–2.94 Å
O ×1 at 0.2568 0.0614 0.4507; neighbours 1 As at 1.65 Å, 3 Ba at 2.88 Å
O ×1 at 0.9204 0.0583 0.7839; neighbours 1 V at 1.66 Å, 3 Ba at 2.90 Å
O ×1 at 0.5881 0.0587 0.1186; neighbours 1 V at 1.66 Å, 3 Ba at 2.90 Å
O ×1 at 0.4711 0.6575 0.6247; neighbours 1 As at 1.70 Å, 2 Ni at 2.05 Å, 1 Ba at 3.12 Å
O ×1 at 0.1327 0.6529 0.9571; neighbours 1 As at 1.70 Å, 2 Ni at 2.05 Å, 1 Ba at 3.15 Å
O ×1 at 0.8014 0.6552 0.2907; neighbours 1 As at 1.70 Å, 2 Ni at 2.05 Å, 1 Ba at 3.11 Å
O ×1 at 0.3804 0.6590 0.4073; neighbours 1 As at 1.70 Å, 2 Ni at 2.05 Å, 1 Ba at 3.08 Å
O ×1 at 0.0412 0.6544 0.7400; neighbours 1 As at 1.70 Å, 2 Ni at 2.05 Å, 1 Ba at 3.15 Å
O ×1 at 0.7064 0.6521 0.0728; neighbours 1 As at 1.70 Å, 2 Ni at 2.05 Å, 1 Ba at 3.16 Å
O ×1 at 0.9183 0.6583 0.5215; neighbours 1 As at 1.70 Å, 2 Ni at 2.05 Å, 1 Ba at 3.10 Å
O ×1 at 0.5788 0.6536 0.8540; neighbours 1 As at 1.70 Å, 2 Ni at 2.05 Å, 1 Ba at 3.15 Å
O ×1 at 0.2459 0.6537 0.1872; neighbours 1 As at 1.70 Å, 2 Ni at 2.05 Å, 1 Ba at 3.13 Å
O ×1 at 0.5358 0.3470 0.3762; neighbours 1 As at 1.70 Å, 2 Ni at 2.04 Å, 1 Ba at 3.10 Å
O ×1 at 0.1984 0.3422 0.7055; neighbours 1 V at 1.74 Å, 2 Ni at 2.04 Å, 1 Ba at 3.04 Å
O ×1 at 0.8646 0.3414 0.0397; neighbours 1 V at 1.74 Å, 2 Ni at 2.04 Å, 1 Ba at 3.03 Å
O ×1 at 0.6280 0.3459 0.5929; neighbours 1 As at 1.70 Å, 2 Ni at 2.05 Å, 1 Ba at 3.08 Å
O ×1 at 0.2927 0.3413 0.9290; neighbours 1 V at 1.74 Å, 2 Ni at 2.04 Å, 1 Ba at 3.03 Å
O ×1 at 0.9605 0.3435 0.2636; neighbours 1 V at 1.74 Å, 2 Ni at 2.04 Å, 1 Ba at 3.07 Å
O ×1 at 0.0888 0.3469 0.4796; neighbours 1 As at 1.70 Å, 2 Ni at 2.04 Å, 1 Ba at 3.10 Å
O ×1 at 0.7408 0.3419 0.8107; neighbours 1 V at 1.74 Å, 2 Ni at 2.04 Å, 1 Ba at 3.04 Å
O ×1 at 0.4083 0.3420 0.1465; neighbours 1 V at 1.74 Å, 2 Ni at 2.04 Å, 1 Ba at 3.04 Å
Volume 488.8 Å³ per formula unit, formation energy -2.030 eV/atom

---

### Ba4Pd3BrO6
Space group Im-3m (No. 229), 28 atoms in the conventional cell
Cell: a = 8.049 Å
Ba ×8 at 0.7500 0.2500 0.7500; neighbours 6 O at 2.85 Å, 2 Br at 3.49 Å
Pd ×6 at 0.0000 0.5000 0.0000; neighbours 4 O at 2.01 Å
Br ×2 at 0.0000 0.0000 0.0000; neighbours 8 Ba at 3.49 Å
O ×12 at 0.0000 0.5000 0.7500; neighbours 2 Pd at 2.01 Å, 4 Ba at 2.85 Å
Volume 260.7 Å³ per formula unit, formation energy -1.872 eV/atom
Same arrangement of atoms: Ba4Cu3SeO6, Sr4Cu3ClO6, Ba4Cu3BrO6

---

### KAlH4
Space group I4_1/a (No. 88), 24 atoms in the conventional cell, origin choice 2
Cell: a = 5.298 Å, c = 12.409 Å
K ×4 at 0.0000 0.2500 0.1250; neighbours 8 H at 2.66–2.71 Å
Al ×4 at 0.5000 0.7500 0.1250; neighbours 4 H at 1.62 Å
H ×16 at 0.7333 0.6517 0.0519; neighbours 1 Al at 1.62 Å, 2 K at 2.66–2.71 Å
Volume 87.1 Å³ per formula unit, formation energy -0.267 eV/atom
Same arrangement of atoms: CaSeO4, AgTcO4, RbTcO4, KReO4